## Crystal structure (computed, machine-learned potential, ±0.05 eV per atom)

### Mg6TiW
Space group Amm2 (No. 38), 16 atoms in the conventional cell
Cell: a = 4.811 Å, b = 5.966 Å, c = 10.990 Å
Mg ×4 at 0.5000 0.2605 0.0759; neighbours 8 Mg at 2.86–3.18 Å, 2 Ti at 2.88–3.37 Å, 2 W at 3.08 Å
Mg ×2 at 0.5000 0.0000 0.3286; neighbours 10 Mg at 2.95–3.18 Å, 2 Ti at 3.00 Å
Mg ×4 at 0.0000 0.7430 0.4245; neighbours 8 Mg at 2.90–3.16 Å, 2 W at 2.92–3.33 Å, 2 Ti at 3.11 Å
Mg ×2 at 0.0000 0.0000 0.1727; neighbours 10 Mg at 2.95–3.16 Å, 2 W at 2.99 Å
Ti ×2 at 0.5000 0.5000 0.3040; neighbours 2 W at 2.69 Å, 10 Mg at 2.88–3.37 Å
W ×2 at 0.0000 0.5000 0.1938; neighbours 2 Ti at 2.69 Å, 10 Mg at 2.92–3.33 Å
Volume 157.7 Å³ per formula unit, formation energy 2.24 eV per formula unit